# Crystal structure (computed, from a machine-learned potential, ±0.03 eV/atom)

### MgMn6O10F2
Space group P-1 (No. 2), 19 atoms in the conventional cell
Cell: a = 5.530 Å, b = 5.767 Å, c = 6.920 Å, α = 72.69 °, β = 72.89 °, γ = 82.51 °
Mg ×1 at 0.0000 0.5000 0.5000
Mn ×2 at 0.3755 0.3188 0.6712
Mn ×2 at 0.6144 0.7182 0.8379
Mn ×1 at 0.0000 0.0000 0.0000
Mn ×1 at 0.0000 0.0000 0.5000
O ×2 at 0.3467 0.0075 0.8336
O ×2 at 0.1064 0.0929 0.2041
O ×2 at 0.4409 0.4352 0.8696
O ×2 at 0.7546 0.7732 0.5369
O ×2 at 0.3102 0.6558 0.5011
F ×2 at 0.9967 0.6316 0.2028
Volume 201.1 Å³ per formula unit, formation energy -2.143 eV/atom